# Relaxed crystal structures (computed, ±0.07 eV/atom)

### ThSn2
Space group Cmcm (No. 63), 12 atoms in the conventional cell
Cell: a = 4.432 Å, b = 17.123 Å, c = 4.342 Å
Th ×4; neighbours 10 Sn at 3.19–3.56 Å, 6 Th at 4.17–4.43 Å
Sn ×4; neighbours 4 Sn at 3.10 Å, 4 Th at 3.32–3.34 Å
Sn ×4; neighbours 2 Sn at 2.97 Å, 6 Th at 3.19–3.56 Å
Volume 82.4 Å³ per formula unit, formation energy -0.704 eV/atom

---

### ThSn3
Space group Pm-3m (No. 221), 4 atoms in the conventional cell
Cell: a = 4.694 Å
Th ×1; neighbours 12 Sn at 3.32 Å, 6 Th at 4.69 Å
Sn ×3; neighbours 8 Sn at 3.32 Å, 4 Th at 3.32 Å
Volume 103.4 Å³ per formula unit, formation energy -0.525 eV/atom
Same arrangement of atoms: DyIn3, PmEr3, ThBi3, HfAl3